## Relaxed crystal structures (computed, from a machine-learned potential, ±0.05 eV per atom)

### YMn4Al8
Space group I4/mmm (No. 139), 26 atoms in the conventional cell
Cell: a = 8.804 Å, c = 5.192 Å
Y ×2 at 0.0000 0.0000 0.0000; neighbours 12 Al at 2.98–3.27 Å, 8 Mn at 3.37 Å
Mn ×8 at 0.2500 0.7500 0.7500; neighbours 8 Al at 2.56–2.67 Å, 2 Mn at 2.60 Å, 2 Y at 3.37 Å
Al ×8 at 0.3390 0.0000 0.0000; neighbours 4 Mn at 2.67 Å, 5 Al at 2.78–2.84 Å, 1 Y at 2.98 Å
Al ×8 at 0.7749 0.0000 0.5000; neighbours 4 Mn at 2.56 Å, 6 Al at 2.78–2.81 Å, 2 Y at 3.27 Å
Volume 201.2 Å³ per formula unit, formation energy -4.47 eV per formula unit

---

### MoAl5
Space group P6_322 (No. 182), 12 atoms in the conventional cell
Cell: a = 4.882 Å, c = 8.835 Å
Al ×6 at 0.6619 0.0000 0.0000; neighbours 10 Al at 2.74–2.86 Å, 2 Mo at 2.74 Å
Al ×2 at 0.0000 0.0000 0.7500; neighbours 9 Al at 2.76–2.82 Å, 3 Mo at 2.82 Å
Al ×2 at 0.6667 0.3333 0.2500; neighbours 9 Al at 2.74–2.82 Å, 3 Mo at 2.82 Å
Mo ×2 at 0.3333 0.6667 0.2500; neighbours 12 Al at 2.74–2.82 Å
Volume 91.2 Å³ per formula unit, formation energy -1.45 eV per formula unit

---

### MoAl12
Space group Im-3 (No. 204), 26 atoms in the conventional cell
Cell: a = 7.542 Å
Al ×24 at 0.6860 0.5000 0.1914; neighbours 1 Mo at 2.72 Å, 10 Al at 2.77–2.89 Å
Mo ×2 at 0.0000 0.0000 0.0000; neighbours 12 Al at 2.72 Å
Volume 214.5 Å³ per formula unit, formation energy -1.55 eV per formula unit

---

### Mo4Al17
Space group C2/c (No. 15), 84 atoms in the conventional cell
Cell: a = 9.119 Å, b = 4.915 Å, c = 28.829 Å, β = 96.68 °
Al ×8 at 0.8727 0.1371 0.4934; neighbours 7 Al at 2.57–2.91 Å, 4 Mo at 2.72–2.82 Å
Al ×4 at 0.5000 0.8049 0.7500; neighbours 2 Mo at 2.69 Å, 10 Al at 2.70–2.97 Å
Al ×8 at 0.4016 0.3118 0.8944; neighbours 2 Mo at 2.65–2.74 Å, 9 Al at 2.66–2.97 Å
Al ×8 at 0.4675 0.6732 0.3000; neighbours 2 Mo at 2.68 Å, 10 Al at 2.70–3.01 Å
Al ×8 at 0.6297 0.6539 0.9136; neighbours 8 Al at 2.65–2.86 Å, 3 Mo at 2.75–2.86 Å
Al ×8 at 0.6831 0.8384 0.3700; neighbours 9 Al at 2.66–2.87 Å, 3 Mo at 2.73–2.89 Å
Al ×8 at 0.4391 0.1711 0.3436; neighbours 9 Al at 2.65–2.97 Å, 2 Mo at 2.70–2.72 Å
Al ×8 at 0.2746 0.1542 0.7270; neighbours 9 Al at 2.70–2.87 Å, 3 Mo at 2.83 Å
Al ×8 at 0.8727 0.6595 0.4469; neighbours 3 Mo at 2.62–2.69 Å, 7 Al at 2.70–2.90 Å
Mo ×8 at 0.3884 0.8593 0.0407; neighbours 11 Al at 2.62–2.86 Å, 2 Mo at 3.41–3.56 Å
Mo ×8 at 0.7037 0.3463 0.3206; neighbours 12 Al at 2.68–2.89 Å
Volume 320.9 Å³ per formula unit, formation energy -5.60 eV per formula unit

---

### Mo5Al22
Space group Fdd2 (No. 43), 216 atoms in the conventional cell
Cell: a = 9.115 Å, b = 73.580 Å, c = 4.922 Å
Al ×16 at 0.2729 0.6456 0.8123; neighbours 3 Mo at 2.62–2.70 Å, 7 Al at 2.70–2.93 Å
Al ×16 at 0.7255 0.6662 0.8438; neighbours 2 Mo at 2.66–2.74 Å, 9 Al at 2.66–2.98 Å
Al ×16 at 0.4781 0.2585 0.8266; neighbours 10 Al at 2.70–3.00 Å, 2 Mo at 2.70 Å
Al ×16 at 0.5823 0.4359 0.0750; neighbours 9 Al at 2.65–2.98 Å, 2 Mo at 2.70–2.72 Å
Al ×16 at 0.3243 0.5278 0.0981; neighbours 2 Mo at 2.69–2.70 Å, 10 Al at 2.70–2.97 Å
Al ×16 at 0.3765 0.2973 0.8272; neighbours 2 Mo at 2.68 Å, 10 Al at 2.70–3.00 Å
Al ×16 at 0.7099 0.2688 0.4987; neighbours 9 Al at 2.70–2.86 Å, 3 Mo at 2.82–2.85 Å
Al ×16 at 0.4558 0.3778 0.5417; neighbours 7 Al at 2.62–2.93 Å, 4 Mo at 2.71–2.94 Å
Al ×16 at 0.5042 0.6586 0.5014; neighbours 8 Al at 2.65–2.87 Å, 3 Mo at 2.74–2.87 Å
Al ×16 at 0.3556 0.7133 0.0010; neighbours 9 Al at 2.70–2.86 Å, 3 Mo at 2.83–2.86 Å
Al ×16 at 0.3159 0.4256 0.2423; neighbours 9 Al at 2.66–2.87 Å, 3 Mo at 2.72–2.91 Å
Mo ×16 at 0.2881 0.6090 0.7643; neighbours 11 Al at 2.62–2.94 Å, 2 Mo at 3.50 Å
Mo ×16 at 0.6051 0.3049 0.5010; neighbours 12 Al at 2.68–2.91 Å
Mo ×8 at 0.7500 0.7500 0.5002; neighbours 12 Al at 2.70–2.86 Å
Volume 412.6 Å³ per formula unit, formation energy -7.04 eV per formula unit

---

### Mo3Al2
Space group P2_1 (No. 4), 40 atoms in the conventional cell
Cell: a = 7.849 Å, b = 8.921 Å, c = 9.384 Å, β = 109.24 °
Al ×2 at 0.1321 0.4245 0.3216; neighbours 7 Mo at 2.48–2.85 Å, 3 Al at 2.53–2.69 Å
Al ×2 at 0.3897 0.5743 0.7099; neighbours 8 Mo at 2.59–3.43 Å, 3 Al at 2.65–2.78 Å
Al ×2 at 0.7074 0.8987 0.8706; neighbours 2 Al at 2.53–2.69 Å, 9 Mo at 2.61–3.13 Å
Al ×2 at 0.6934 0.1359 0.0443; neighbours 2 Al at 2.65–2.69 Å, 10 Mo at 2.66–3.06 Å
Al ×2 at 0.2969 0.9053 0.2320; neighbours 9 Mo at 2.66–2.85 Å, 3 Al at 2.67–2.92 Å
Al ×2 at 0.1431 0.1192 0.7338; neighbours 10 Mo at 2.58–3.36 Å, 2 Al at 2.69–2.73 Å
Al ×2 at 0.4841 0.4374 0.4842; neighbours 8 Mo at 2.53–3.38 Å, 4 Al at 2.66–2.75 Å
Al ×2 at 0.8309 0.4801 0.5176; neighbours 3 Al at 2.66–2.92 Å, 9 Mo at 2.67–3.38 Å
Mo ×2 at 0.8313 0.8580 0.4130; neighbours 5 Al at 2.48–3.02 Å, 8 Mo at 2.64–3.58 Å
Mo ×2 at 0.7455 0.1920 0.5638; neighbours 7 Al at 2.65–3.07 Å, 8 Mo at 2.71–3.58 Å
Mo ×2 at 0.1046 0.6487 0.1344; neighbours 8 Mo at 2.55–3.59 Å, 5 Al at 2.62–2.73 Å
Mo ×2 at 0.4385 0.3482 0.9015; neighbours 7 Mo at 2.58–3.29 Å, 6 Al at 2.64–3.10 Å
Mo ×2 at 0.5214 0.6456 0.2869; neighbours 7 Mo at 2.62–3.51 Å, 7 Al at 2.71–3.38 Å
Mo ×2 at 0.0758 0.3946 0.8302; neighbours 10 Mo at 2.64–3.64 Å, 6 Al at 2.73–3.43 Å
Mo ×2 at 0.3557 0.1867 0.3751; neighbours 7 Mo at 2.52–3.41 Å, 7 Al at 2.53–2.90 Å
Mo ×2 at 0.0658 0.7004 0.6321; neighbours 6 Al at 2.65–3.36 Å, 8 Mo at 2.66–3.29 Å
Mo ×2 at 0.0784 0.1572 0.1466; neighbours 8 Mo at 2.52–3.64 Å, 5 Al at 2.77–3.38 Å
Mo ×2 at 0.3575 0.8684 0.7714; neighbours 6 Al at 2.61–3.11 Å, 8 Mo at 2.69–3.41 Å
Mo ×2 at 0.3495 0.1239 0.0364; neighbours 10 Mo at 2.58–3.51 Å, 5 Al at 2.62–2.80 Å
Mo ×2 at 0.1251 0.9010 0.9355; neighbours 5 Al at 2.59–3.13 Å, 9 Mo at 2.62–3.29 Å
Volume 77.5 Å³ per formula unit, formation energy 0.24 eV per formula unit

---

### Nb3Mo3AlSn
Space group R3 (No. 146), 24 atoms in the conventional cell
Cell: a = 7.232 Å, c = 8.850 Å
Nb ×9 at 0.4138 0.3299 0.5853; neighbours 6 Mo at 2.50–3.13 Å, 2 Al at 2.84–2.86 Å, 2 Sn at 2.86–2.89 Å, 4 Nb at 3.12–3.15 Å
Al ×3 at 0.0000 0.0000 0.5017; neighbours 6 Mo at 2.83–2.85 Å, 6 Nb at 2.84–2.86 Å
Sn ×3 at 0.0000 0.0000 0.9985; neighbours 6 Nb at 2.86–2.89 Å, 6 Mo at 2.86 Å
Mo ×9 at 0.2518 0.0032 0.7479; neighbours 6 Nb at 2.50–3.13 Å, 2 Al at 2.83–2.85 Å, 2 Sn at 2.86 Å, 4 Mo at 3.13 Å
Volume 133.6 Å³ per formula unit, formation energy -1.74 eV per formula unit

---

### Mo12NiAl3
Space group Pmmm (No. 47), 16 atoms in the conventional cell
Cell: a = 4.919 Å, b = 4.920 Å, c = 9.844 Å
Al ×2 at 0.0000 0.0000 0.2500; neighbours 12 Mo at 2.75 Å
Al ×1 at 0.5000 0.5000 0.0000; neighbours 12 Mo at 2.75–2.78 Å
Ni ×1 at 0.5000 0.5000 0.5000; neighbours 12 Mo at 2.73–2.75 Å
Mo ×2 at 0.0000 0.5000 0.3752; neighbours 10 Mo at 2.46–3.01 Å, 2 Ni at 2.75 Å, 2 Al at 2.75 Å
Mo ×2 at 0.0000 0.5000 0.8750; neighbours 10 Mo at 2.46–3.03 Å, 4 Al at 2.75 Å
Mo ×2 at 0.2505 0.0000 0.0000; neighbours 10 Mo at 2.45–3.04 Å, 4 Al at 2.75 Å
Mo ×2 at 0.2493 0.0000 0.5000; neighbours 10 Mo at 2.45–3.01 Å, 2 Al at 2.75 Å, 2 Ni at 2.75 Å
Mo ×4 at 0.5000 0.2498 0.2530; neighbours 10 Mo at 2.46–3.04 Å, 1 Ni at 2.73 Å, 3 Al at 2.75–2.78 Å
Volume 238.2 Å³ per formula unit, formation energy -2.33 eV per formula unit

---

## Relaxed crystal structures (±0.03 eV/atom)

### AlMoO3
Space group Pm-3m (No. 221), 5 atoms in the conventional cell
Cell: a = 3.909 Å
Al ×1 at 0.0000 0.0000 0.0000
Mo ×1 at 0.5000 0.5000 0.5000; neighbours 6 O at 1.95 Å
O ×3 at 0.5000 0.5000 0.0000; neighbours 2 Mo at 1.95 Å
Volume 59.7 Å³ per formula unit, formation energy -1.433 eV/atom
Same arrangement of atoms: HgPaO3, LiGeO3, TlPdF3, AgZnF3

### AlMoO3
Space group P6_3/mmc (No. 194), 10 atoms in the conventional cell
Cell: a = 3.209 Å, c = 12.144 Å
Al ×2 at 0.0000 0.0000 0.0000; neighbours 6 O at 2.05 Å
Mo ×2 at 0.3333 0.6667 0.2500; neighbours 5 O at 1.85–2.15 Å
O ×4 at 0.6667 0.3333 0.9274; neighbours 3 Al at 2.05 Å, 1 Mo at 2.15 Å
O ×2 at 0.0000 0.0000 0.7500; neighbours 3 Mo at 1.85 Å
Volume 54.2 Å³ per formula unit, formation energy -2.064 eV/atom
Same arrangement of atoms: CoAlO3, MnAlO3, AlVO3, AlSnO3

### AlMoO3
Space group Pnma (No. 62), 20 atoms in the conventional cell
Cell: a = 5.113 Å, b = 7.883 Å, c = 5.136 Å
Al ×4 at 0.5010 0.2500 0.5272; neighbours 4 O at 1.76–1.87 Å
Mo ×4 at 0.0000 0.5000 0.5000; neighbours 6 O at 2.06–2.24 Å
O ×8 at 0.1505 0.5855 0.8502; neighbours 1 Al at 1.76 Å, 2 Mo at 2.06 Å
O ×4 at 0.1531 0.7500 0.3565; neighbours 2 Al at 1.87 Å, 2 Mo at 2.24 Å
Volume 51.8 Å³ per formula unit, formation energy -2.277 eV/atom

### Al2Mo2O7
Space group Cm (No. 8), 44 atoms in the conventional cell
Cell: a = 12.178 Å, b = 6.129 Å, c = 7.555 Å, β = 127.07 °
Al ×4 at 0.7256 0.2809 0.4806; neighbours 5 O at 1.77–2.02 Å
Al ×2 at 0.9644 0.5000 0.9400; neighbours 5 O at 1.77–1.88 Å
Al ×2 at 0.5785 0.0000 0.5553; neighbours 5 O at 1.81–1.91 Å
Mo ×4 at 0.7678 0.7296 0.0573; neighbours 5 O at 1.97–2.05 Å, 2 Mo at 2.81–2.84 Å
Mo ×2 at 0.9547 0.0000 0.4262; neighbours 6 O at 1.95–2.59 Å, 2 Mo at 2.84 Å
Mo ×2 at 0.0086 0.0000 0.9678; neighbours 6 O at 1.76–2.06 Å
O ×2 at 0.8425 0.5000 0.6473; neighbours 3 Al at 1.77–1.80 Å
O ×2 at 0.6862 0.0000 0.4649; neighbours 3 Al at 1.77–1.81 Å
O ×4 at 0.8183 0.2227 0.3554; neighbours 1 Al at 1.89 Å, 2 Mo at 1.96 Å
O ×4 at 0.5920 0.7879 0.0074; neighbours 1 Al at 1.85 Å, 2 Mo at 1.97 Å
O ×2 at 0.6948 0.0000 0.8679; neighbours 1 Al at 1.88 Å, 2 Mo at 2.01 Å
O ×4 at 0.8890 0.2419 0.9608; neighbours 1 Al at 1.88 Å, 2 Mo at 2.01–2.06 Å
O ×2 at 0.6068 0.5000 0.2932; neighbours 2 Al at 1.85 Å, 2 Mo at 1.98–2.59 Å
O ×4 at 0.6064 0.7079 0.5837; neighbours 2 Al at 1.81–2.02 Å, 1 Mo at 1.95 Å
O ×2 at 0.9509 0.0000 0.6907; neighbours 2 Mo at 1.76–2.03 Å
O ×2 at 0.4148 0.0000 0.2562; neighbours 1 Al at 1.91 Å, 2 Mo at 2.05 Å
Volume 112.5 Å³ per formula unit, formation energy -2.353 eV/atom

### Al2Mo3O12
Space group Pbcn (No. 60), 68 atoms in the conventional cell
Cell: a = 12.501 Å, b = 9.027 Å, c = 9.105 Å
Al ×8 at 0.8800 0.7496 0.9644; neighbours 6 O at 1.86–1.90 Å
Mo ×4 at 0.0000 0.5245 0.2500; neighbours 4 O at 1.75 Å
Mo ×8 at 0.8551 0.8982 0.6198; neighbours 4 O at 1.75 Å
O ×8 at 0.6726 0.3634 0.8062; neighbours 1 Mo at 1.76 Å, 1 Al at 1.89 Å
O ×8 at 0.5204 0.3204 0.5757; neighbours 1 Mo at 1.75 Å, 1 Al at 1.90 Å
O ×8 at 0.4036 0.9105 0.1661; neighbours 1 Mo at 1.76 Å, 1 Al at 1.89 Å
O ×8 at 0.6404 0.5909 0.5932; neighbours 1 Mo at 1.76 Å, 1 Al at 1.87 Å
O ×8 at 0.5639 0.8652 0.6180; neighbours 1 Mo at 1.75 Å, 1 Al at 1.88 Å
O ×8 at 0.7570 0.8196 0.5060; neighbours 1 Mo at 1.76 Å, 1 Al at 1.86 Å
Volume 256.9 Å³ per formula unit, formation energy -2.389 eV/atom

### RbAlMo2O8
Space group P-3m1 (No. 164), 12 atoms in the conventional cell
Cell: a = 5.552 Å, c = 7.332 Å
Rb ×1 at 0.0000 0.0000 0.0000; neighbours 12 O at 2.97–3.22 Å
Al ×1 at 0.0000 0.0000 0.5000; neighbours 6 O at 1.88 Å
Mo ×2 at 0.3333 0.6667 0.2740; neighbours 4 O at 1.72–1.77 Å
O ×6 at 0.1581 0.8419 0.3487; neighbours 1 Mo at 1.77 Å, 1 Al at 1.88 Å, 1 Rb at 2.97 Å
O ×2 at 0.3333 0.6667 0.0393; neighbours 1 Mo at 1.72 Å, 3 Rb at 3.22 Å
Volume 195.7 Å³ per formula unit, formation energy -2.380 eV/atom
Same arrangement of atoms: CsFeMo2O8, RbScMo2O8, CsErMo2O8, RbYbW2O8

### Sr4Al6MoO16
Space group I4_1/acd (No. 142), 432 atoms in the conventional cell, origin choice 2
Cell: a = 18.838 Å, c = 18.716 Å
Sr ×16 at 0.1222 0.3722 0.1250
Sr ×16 at 0.8704 0.1204 0.6250
Sr ×32 at 0.1292 0.6276 0.1324
Al ×32 at 0.2463 0.8749 0.2457
Al ×32 at 0.8740 0.2459 0.7501
Al ×16 at 0.7464 0.9964 0.6250
Al ×8 at 0.0000 0.2500 0.1250
Al ×8 at 0.5000 0.7500 0.3750
Mo ×16 at 1.0000 0.5000 0.2500
O ×32 at 0.6614 0.3392 0.7492
O ×32 at 0.3199 0.8203 0.2503
O ×32 at 0.2501 0.9112 0.1605
O ×32 at 0.9190 0.2499 0.6693
O ×32 at 0.0809 0.7497 0.1693
O ×32 at 0.7503 0.0701 0.6801
O ×32 at 0.9450 0.4999 0.1731
O ×32 at 0.0549 0.5765 0.2504
Volume 415.1 Å³ per formula unit, formation energy -3.301 eV/atom
Same arrangement of atoms: Sr4Al6WO16

### AlMoW2O8
Space group P1 (No. 1), 12 atoms in the conventional cell
Cell: a = 5.046 Å, b = 5.056 Å, c = 5.768 Å, α = 73.96 °, β = 84.03 °, γ = 73.16 °
Al ×1 at 0.4645 0.1223 0.2173; neighbours 5 O at 1.77–1.94 Å
Mo ×1 at 0.0394 0.1408 0.7893; neighbours 6 O at 1.99–2.21 Å, 2 W at 2.64–2.68 Å
W ×1 at 0.2823 0.5656 0.6212; neighbours 6 O at 1.82–2.16 Å, 1 Mo at 2.68 Å
W ×1 at 0.7584 0.5948 0.9382; neighbours 6 O at 1.78–2.23 Å, 1 Mo at 2.64 Å
O ×1 at 0.3458 0.8149 0.3405; neighbours 1 Al at 1.77 Å, 1 W at 1.82 Å
O ×1 at 0.2599 0.2845 0.4720; neighbours 1 W at 1.89 Å, 1 Al at 1.94 Å, 1 Mo at 2.10 Å
O ×1 at 0.3884 0.8120 0.8316; neighbours 2 W at 1.94–2.16 Å, 1 Mo at 2.02 Å
O ×1 at 0.2030 0.3490 0.9848; neighbours 1 Al at 1.87 Å, 1 Mo at 2.10 Å, 2 W at 2.14–2.23 Å
O ×1 at 0.7801 0.9170 0.0600; neighbours 1 Al at 1.92 Å, 1 W at 1.98 Å, 1 Mo at 2.21 Å
O ×1 at 0.6808 0.3564 0.2089; neighbours 1 W at 1.78 Å, 1 Al at 1.82 Å
O ×1 at 0.6629 0.4007 0.7079; neighbours 2 W at 1.92–2.02 Å, 1 Mo at 1.99 Å
O ×1 at 0.9345 0.8381 0.6497; neighbours 2 W at 1.92–2.07 Å, 1 Mo at 2.12 Å
Volume 135.3 Å³ per formula unit, formation energy -2.172 eV/atom